## Crystal structures (computed, ±0.05 eV per atom)

MgCu3GaSe4
Space group P-43m (No. 215), 9 atoms in the conventional cell
Cell: a = 5.743 Å
Mg ×1 at 0.0000 0.0000 0.0000; neighbours 4 Se at 2.55 Å
Ga ×1 at 0.5000 0.5000 0.5000; neighbours 4 Se at 2.43 Å
Cu ×3 at 0.5000 0.0000 0.5000; neighbours 4 Se at 2.47 Å
Se ×4 at 0.7438 0.7438 0.7438; neighbours 1 Ga at 2.43 Å, 3 Cu at 2.47 Å, 1 Mg at 2.55 Å
Volume 189.4 Å³ per formula unit, formation energy -4.33 eV per formula unit
Same arrangement of atoms: NaCu3TiSe4, KCu3SnSe4, SrCu3InSe4, Cu3PbCrSe4

Mn2Cu3Ga
Space group P6_3/mmc (No. 194), 12 atoms in the conventional cell
Cell: a = 4.911 Å, c = 7.840 Å
Mn ×4 at 0.6667 0.3333 0.9380; neighbours 9 Cu at 2.81–2.86 Å, 3 Ga at 2.88 Å, 4 Mn at 2.95–3.00 Å
Ga ×2 at 0.0000 0.0000 0.0000; neighbours 6 Cu at 2.44 Å, 6 Mn at 2.88 Å
Cu ×6 at 0.1711 0.3422 0.7500; neighbours 4 Cu at 2.39–2.52 Å, 2 Ga at 2.44 Å, 6 Mn at 2.81–2.86 Å
Volume 81.9 Å³ per formula unit, formation energy -0.53 eV per formula unit
Same arrangement of atoms: Ca2Mg3Si, Hf2Cr3Si, Sc2RuAl3, Zr2Fe3Al

---

## Crystal structures (±1.2 kcal/mol per atom)

MnCu2Ga
Space group Fm-3m (No. 225), 16 atoms in the conventional cell
Cell: a = 5.941 Å
Mn ×4 at 0.5000 0.0000 0.0000; neighbours 8 Cu at 2.57 Å, 6 Ga at 2.97 Å
Ga ×4 at 0.5000 0.5000 0.0000; neighbours 8 Cu at 2.57 Å, 6 Mn at 2.97 Å
Cu ×8 at 0.2500 0.2500 0.2500; neighbours 4 Ga at 2.57 Å, 4 Mn at 2.57 Å, 6 Cu at 2.97 Å
Volume 52.4 Å³ per formula unit, formation energy -12 kcal/mol

---

Mn4Cu2Ga3
Space group P-6m2 (No. 187), 18 atoms in the conventional cell
Cell: a = 4.229 Å, c = 16.193 Å
Mn ×2 at 0.0000 0.0000 0.6670; neighbours 5 Ga at 2.44–2.70 Å, 6 Mn at 2.78 Å
Mn ×2 at 0.6667 0.3333 0.0828; neighbours 2 Mn at 2.68–2.72 Å, 6 Cu at 2.79–2.82 Å, 6 Ga at 2.79 Å
Mn ×2 at 0.6667 0.3333 0.7494; neighbours 5 Mn at 2.67–2.78 Å, 3 Cu at 2.77 Å, 6 Ga at 2.79 Å
Mn ×2 at 0.6667 0.3333 0.4157; neighbours 5 Mn at 2.67–2.78 Å, 6 Ga at 2.78–2.80 Å, 3 Cu at 2.80 Å
Ga ×1 at 0.3333 0.6667 0.0000; neighbours 5 Cu at 2.44–2.75 Å, 6 Mn at 2.79 Å
Ga ×2 at 0.3333 0.6667 0.6658; neighbours 9 Mn at 2.44–2.79 Å, 2 Cu at 2.66–2.69 Å
Ga ×2 at 0.0000 0.0000 0.1663; neighbours 4 Cu at 2.44–2.69 Å, 7 Mn at 2.70–2.80 Å
Ga ×1 at 0.0000 0.0000 0.5000; neighbours 3 Cu at 2.44 Å, 8 Mn at 2.70–2.80 Å
Cu ×2 at 0.3333 0.6667 0.1699; neighbours 5 Ga at 2.44–2.75 Å, 6 Mn at 2.77–2.82 Å
Cu ×1 at 0.3333 0.6667 0.5000; neighbours 5 Ga at 2.44–2.69 Å, 6 Mn at 2.80 Å
Cu ×1 at 0.0000 0.0000 0.0000; neighbours 5 Ga at 2.44–2.69 Å, 6 Mn at 2.79 Å
Volume 125.4 Å³ per formula unit, formation energy -26 kcal/mol

---

Mn2Cu3Ga
Space group R-3m (No. 166), 18 atoms in the conventional cell
Cell: a = 4.902 Å, c = 11.845 Å
Mn ×6 at 0.6667 0.3333 0.9573; neighbours 9 Cu at 2.85 Å, 3 Ga at 2.87 Å, 4 Mn at 2.94–3.00 Å
Ga ×3 at 0.3333 0.6667 0.6667; neighbours 6 Cu at 2.43 Å, 6 Mn at 2.87 Å
Cu ×9 at 0.1667 0.8333 0.8333; neighbours 2 Ga at 2.43 Å, 4 Cu at 2.45 Å, 6 Mn at 2.85 Å
Volume 82.2 Å³ per formula unit, formation energy -12 kcal/mol

---

Cu3MnGa2Se6
Space group Fdd2 (No. 43), 96 atoms in the conventional cell
Cell: a = 7.884 Å, b = 23.796 Å, c = 11.154 Å
Mn ×8 at 0.5000 0.5000 0.0844; neighbours 4 Se at 2.49 Å
Ga ×16 at 0.5065 0.6651 0.5838; neighbours 4 Se at 2.39–2.44 Å
Cu ×16 at 0.0017 0.3313 0.5838; neighbours 4 Se at 2.39–2.42 Å
Cu ×8 at 0.5000 0.5000 0.5824; neighbours 4 Se at 2.39–2.42 Å
Se ×16 at 0.5012 0.5822 0.7105; neighbours 2 Cu at 2.42 Å, 2 Ga at 2.43 Å
Se ×16 at 0.4932 0.2516 0.7042; neighbours 2 Cu at 2.39 Å, 1 Ga at 2.40 Å, 1 Mn at 2.49 Å
Se ×16 at 0.4970 0.4129 0.2091; neighbours 2 Cu at 2.39 Å, 1 Ga at 2.39 Å, 1 Mn at 2.50 Å
Volume 261.6 Å³ per formula unit, formation energy -168 kcal/mol

---

NbCuGa
Space group Amm2 (No. 38), 24 atoms in the conventional cell
Cell: a = 7.886 Å, b = 5.020 Å, c = 8.709 Å
Nb ×4 at 0.1817 0.5000 0.1661; neighbours 4 Nb at 2.87–3.09 Å, 5 Ga at 2.88 Å, 7 Cu at 2.89–2.95 Å
Nb ×4 at 0.3144 0.0000 0.3350; neighbours 5 Cu at 2.85–2.97 Å, 7 Ga at 2.86–2.91 Å, 4 Nb at 2.93–3.09 Å
Ga ×2 at 0.0000 0.0000 0.1706; neighbours 6 Cu at 2.45–2.58 Å, 6 Nb at 2.86–2.89 Å
Ga ×4 at 0.5000 0.2556 0.0862; neighbours 4 Ga at 2.45–2.58 Å, 2 Cu at 2.48 Å, 6 Nb at 2.88–2.91 Å
Ga ×2 at 0.5000 0.5000 0.3295; neighbours 4 Ga at 2.45–2.58 Å, 2 Cu at 2.47 Å, 6 Nb at 2.89–2.91 Å
Cu ×4 at 0.2487 0.5000 0.4988; neighbours 2 Cu at 2.46 Å, 4 Ga at 2.47 Å, 6 Nb at 2.93–2.97 Å
Cu ×4 at 0.0000 0.2443 0.4138; neighbours 2 Ga at 2.45–2.58 Å, 4 Cu at 2.45–2.57 Å, 6 Nb at 2.85–2.90 Å
Volume 43.1 Å³ per formula unit, formation energy -18 kcal/mol

---

Nd2CuGa3
Space group P3m1 (No. 156), 6 atoms in the conventional cell
Cell: a = 4.397 Å, c = 7.491 Å
Nd ×1 at 0.6667 0.3333 0.7352; neighbours 3 Cu at 2.99 Å, 9 Ga at 3.04–3.41 Å, 8 Nd at 3.55–4.40 Å
Nd ×1 at 0.6667 0.3333 0.2616; neighbours 9 Ga at 3.02–3.41 Å, 3 Cu at 3.21 Å, 8 Nd at 3.55–4.40 Å
Ga ×1 at 0.0000 0.0000 0.4809; neighbours 3 Cu at 2.56 Å, 6 Nd at 3.02–3.17 Å
Ga ×1 at 0.0000 0.0000 0.0400; neighbours 3 Ga at 2.61 Å, 6 Nd at 3.03–3.41 Å
Ga ×1 at 0.3333 0.6667 0.9581; neighbours 3 Ga at 2.61 Å, 6 Nd at 3.04–3.41 Å
Cu ×1 at 0.3333 0.6667 0.5242; neighbours 3 Ga at 2.56 Å, 6 Nd at 2.99–3.21 Å
Volume 125.4 Å³ per formula unit, formation energy -93 kcal/mol